Lowest-energy products of mixtures of solids, 0 K (computed)

CeCl3 + Pd: no products of lower energy found
Gd2Te3 + W: no products of lower energy found
MgS + CdS: no products of lower energy found
PBr3 + RbBr: no products of lower energy found
CuCl2 + TlCl3: no products of lower energy found
NdF3 + CsF: no products of lower energy found
9 Sm2Se3 + 8 CuSe ⟶ Sm10Se19 + 8 CuSmSe2   -225 ± 120 kJ/mol
Li2Se + Pb: no products of lower energy found
ZnI2 + 2 Rb ⟶ Zn + 2 RbI   -450 ± 10 kJ/mol
PrCl3 + Ta: no products of lower energy found

---

Tl2S + PbS: no products of lower energy found
GaBr3 + EuBr3: no products of lower energy found
HfBr4 + TlBr: no products of lower energy found

---

3 IrS2 + 4 Sc → 3 Ir + 2 Sc2S3   -18.01 ± 0.4 eV
Pr2Se3 + Lu → LuSe + 2 PrSe   -1.19 ± 0.2 eV
2 Ho2S3 + 3 Ce → Ho + 3 CeS + 3 HoS   -3.96 ± 0.4 eV
Cs2Se + Sn: no products of lower energy found
B2S3 + US3: no products of lower energy found
3 Tl2S + 2 Pr → 6 Tl + Pr2S3   -9.52 ± 0.4 eV
AcI3 + CoI2: no products of lower energy found
7 CdCl2 + 6 Nb → 7 Cd + 2 Nb3Cl7   -0.92 ± 0.5 eV
As2O3 + GeO2: no products of lower energy found
SiF4 + NbF5: no products of lower energy found